# Polymorphs of Bi4Ti3O12 (computed, ±7 meV/atom)

a) Cc, 238.5 Å³ per formula unit, relative energy 2 meV/atom
   Ti: 6 O at 1.75–2.35 Å
   Bi: 6 to 8 O at 2.18–2.77 Å
   O: 0 to 2 Ti at 1.75–2.35 Å, 1 to 4 Bi at 2.18–2.77 Å
b) P1, 244.4 Å³ per formula unit, relative energy 13 meV/atom
   Ti: 6 O at 1.72–2.35 Å
   Bi: 6 to 9 O at 2.16–2.90 Å
   O: 0 to 2 Ti at 1.72–2.35 Å, 1 to 4 Bi at 2.16–2.90 Å
c) Aea2, 239.4 Å³ per formula unit, relative energy 0 meV/atom
   Ti: 6 O at 1.76–2.28 Å
   Bi: 6 O at 2.18–2.55 Å
   O: 0 to 2 Ti at 1.76–2.28 Å, 1 to 4 Bi at 2.18–2.55 Å
d) Aea2, 243.9 Å³ per formula unit, relative energy 13 meV/atom
   Ti: 6 O at 1.77–2.24 Å
   Bi: 6 to 8 O at 2.15–2.91 Å
   O: 0 to 2 Ti at 1.77–2.24 Å, 2 to 4 Bi at 2.15–2.91 Å
e) Pc, 239.0 Å³ per formula unit, relative energy 0 meV/atom
   Ti: 6 O at 1.75–2.33 Å
   Bi: 6 to 8 O at 2.18–2.79 Å
   O: 0 to 2 Ti at 1.75–2.33 Å, 1 to 4 Bi at 2.18–2.79 Å
f) P1, 244.7 Å³ per formula unit, relative energy 12 meV/atom
   Ti: 6 O at 1.73–2.33 Å
   Bi: 6 to 9 O at 2.16–2.91 Å
   O: 0 to 2 Ti at 1.73–2.33 Å, 1 to 4 Bi at 2.16–2.91 Å